# Relaxed crystal structure (calculated, ±0.03 eV per atom)

### Ni2C5Cl4O2
Space group P-1 (No. 2), 52 atoms in the conventional cell
Cell: a = 7.028 Å, b = 10.384 Å, c = 13.810 Å, α = 88.95 °, β = 88.93 °, γ = 74.08 °
Ni ×2 at 0.1038 0.8080 0.0893; neighbours 3 C at 1.80–1.97 Å, 1 Cl at 2.23 Å
Ni ×2 at 0.2437 0.5828 0.5466; neighbours 3 C at 1.81–1.95 Å, 1 Cl at 2.23 Å
Ni ×2 at 0.7832 0.8804 0.9934; neighbours 3 C at 1.80–1.95 Å, 1 Cl at 2.23 Å
Ni ×2 at 0.1047 0.2766 0.4862; neighbours 3 C at 1.80–1.97 Å, 1 Cl at 2.23 Å
C ×2 at 0.1928 0.1502 0.8379; neighbours 2 C at 1.40–1.42 Å, 1 Cl at 1.71 Å
C ×2 at 0.1303 0.2528 0.9072; neighbours 1 C at 1.42 Å, 1 Cl at 1.72 Å, 2 Ni at 1.92 Å
C ×2 at 0.6597 0.4064 0.3345; neighbours 1 O at 1.13 Å, 1 Ni at 1.81 Å
C ×2 at 0.2779 0.6453 0.0838; neighbours 1 O at 1.13 Å, 1 Ni at 1.80 Å
C ×2 at 0.8965 0.3754 0.5756; neighbours 1 C at 1.40 Å, 1 Cl at 1.71 Å, 2 Ni at 1.95–1.97 Å
C ×2 at 0.7431 0.7706 0.9010; neighbours 1 O at 1.13 Å, 1 Ni at 1.80 Å
C ×2 at 0.8613 0.2281 0.4762; neighbours 1 C at 1.42 Å, 1 Cl at 1.71 Å, 2 Ni at 1.92 Å
C ×2 at 0.7560 0.8275 0.6078; neighbours 1 O at 1.13 Å, 1 Ni at 1.80 Å
C ×2 at 0.1409 0.0468 0.8889; neighbours 1 C at 1.40 Å, 1 Cl at 1.71 Å, 2 Ni at 1.95–1.97 Å
C ×2 at 0.1576 0.7446 0.4235; neighbours 2 C at 1.40–1.42 Å, 1 Cl at 1.71 Å
Cl ×2 at 0.8358 0.5901 0.1062; neighbours 1 C at 1.72 Å
Cl ×2 at 0.2959 0.1559 0.7257; neighbours 1 C at 1.71 Å
Cl ×2 at 0.1834 0.8877 0.8462; neighbours 1 C at 1.71 Å
Cl ×2 at 0.1959 0.9046 0.5763; neighbours 1 C at 1.71 Å
Cl ×2 at 0.1011 0.5347 0.3223; neighbours 1 C at 1.71 Å
Cl ×2 at 0.6778 0.0714 0.9092; neighbours 2 Ni at 2.23 Å
Cl ×2 at 0.3482 0.3611 0.5313; neighbours 2 Ni at 2.23 Å
Cl ×2 at 0.7731 0.1690 0.6709; neighbours 1 C at 1.71 Å
O ×2 at 0.6712 0.8874 0.6702; neighbours 1 C at 1.13 Å
O ×2 at 0.3908 0.6051 0.7415; neighbours 1 C at 1.13 Å
O ×2 at 0.6179 0.4595 0.9150; neighbours 1 C at 1.13 Å
O ×2 at 0.2710 0.3017 0.1571; neighbours 1 C at 1.13 Å
Volume 242.2 Å³ per formula unit, formation energy -3.60 eV per formula unit


# Relaxed crystal structures (±0.7 kcal/mol per atom)

Ti19O30
Space group P1 (No. 1), 49 atoms in the conventional cell
Cell: a = 5.092 Å, b = 5.414 Å, c = 21.090 Å, α = 94.95 °, β = 90.00 °, γ = 118.04 °
Ti ×1 at 0.5148 0.0464 0.9366; neighbours 6 O at 1.85–2.12 Å, 1 Ti at 2.82 Å
Ti ×1 at 0.8145 0.6269 0.8378; neighbours 6 O at 1.90–2.13 Å, 1 Ti at 2.64 Å
Ti ×1 at 0.4193 0.8398 0.6327; neighbours 6 O at 2.01–2.05 Å, 1 Ti at 2.57 Å
Ti ×1 at 0.2816 0.5642 0.4688; neighbours 6 O at 2.01–2.05 Å, 1 Ti at 2.55 Å
Ti ×1 at 0.3194 0.6393 0.3304; neighbours 6 O at 2.01–2.06 Å, 1 Ti at 2.56 Å
Ti ×1 at 0.3838 0.7678 0.7717; neighbours 6 O at 1.99–2.08 Å, 1 Ti at 2.59 Å
Ti ×1 at 0.1193 0.2369 0.7322; neighbours 6 O at 1.99–2.06 Å, 1 Ti at 2.59 Å
Ti ×1 at 0.0906 0.1731 0.8713; neighbours 6 O at 1.88–2.10 Å, 1 Ti at 2.64 Å
Ti ×1 at 0.9818 0.9642 0.5693; neighbours 6 O at 2.01–2.05 Å, 1 Ti at 2.55 Å
Ti ×1 at 0.9200 0.8254 0.1276; neighbours 6 O at 1.86–2.12 Å, 1 Ti at 2.62 Å
Ti ×1 at 0.0196 0.0401 0.4314; neighbours 6 O at 2.01–2.05 Å, 1 Ti at 2.55 Å
Ti ×1 at 0.8809 0.7658 0.2676; neighbours 6 O at 2.00–2.06 Å, 1 Ti at 2.57 Å
Ti ×1 at 0.6185 0.2375 0.2302; neighbours 6 O at 1.99–2.06 Å, 1 Ti at 2.57 Å
Ti ×1 at 0.7201 0.4398 0.5322; neighbours 6 O at 2.01–2.06 Å, 1 Ti at 2.55 Å
Ti ×1 at 0.6829 0.3669 0.6709; neighbours 6 O at 2.00–2.07 Å, 1 Ti at 2.57 Å
Ti ×1 at 0.5822 0.1647 0.3683; neighbours 6 O at 2.01–2.05 Å, 1 Ti at 2.56 Å
Ti ×1 at 0.1826 0.3648 0.1656; neighbours 6 O at 2.00–2.07 Å, 1 Ti at 2.62 Å
Ti ×1 at 0.4796 0.9616 0.0669; neighbours 6 O at 1.95–2.09 Å, 2 Ti at 2.56–2.82 Å
Ti ×1 at 0.2181 0.4398 0.0255; neighbours 6 O at 1.96–2.13 Å, 1 Ti at 2.56 Å
O ×1 at 0.1662 0.7020 0.5506; neighbours 4 Ti at 2.02–2.05 Å
O ×1 at 0.5107 0.3555 0.8839; neighbours 3 Ti at 1.89–2.10 Å
O ×1 at 0.1109 0.8512 0.9048; neighbours 3 Ti at 1.90–1.98 Å
O ×1 at 0.6753 0.0391 0.7140; neighbours 4 Ti at 2.01–2.05 Å
O ×1 at 0.7394 0.1653 0.5884; neighbours 4 Ti at 2.01–2.07 Å
O ×1 at 0.6434 0.9059 0.8509; neighbours 4 Ti at 1.99–2.12 Å
O ×1 at 0.4356 0.5031 0.2491; neighbours 4 Ti at 2.01–2.06 Å
O ×1 at 0.9571 0.2750 0.9471; neighbours 3 Ti at 1.88–2.00 Å
O ×1 at 0.7659 0.9028 0.3498; neighbours 4 Ti at 2.02–2.05 Å
O ×1 at 0.6631 0.6397 0.6139; neighbours 4 Ti at 2.02–2.05 Å
O ×1 at 0.0604 0.4354 0.8133; neighbours 4 Ti at 2.01–2.05 Å
O ×1 at 0.8648 0.0391 0.2114; neighbours 4 Ti at 2.00–2.12 Å
O ×1 at 0.1275 0.5648 0.6885; neighbours 4 Ti at 2.01–2.08 Å
O ×1 at 0.7252 0.7647 0.4876; neighbours 4 Ti at 2.01–2.06 Å
O ×1 at 0.4381 0.2176 0.0132; neighbours 3 Ti at 1.93–2.00 Å
O ×1 at 0.2765 0.2394 0.5132; neighbours 4 Ti at 2.01–2.05 Å
O ×1 at 0.8755 0.4398 0.3123; neighbours 4 Ti at 2.01–2.06 Å
O ×1 at 0.5004 0.7672 0.9832; neighbours 3 Ti at 1.85–2.00 Å
O ×1 at 0.1260 0.9572 0.7865; neighbours 4 Ti at 1.99–2.13 Å
O ×1 at 0.3390 0.3652 0.3870; neighbours 4 Ti at 2.01–2.05 Å
O ×1 at 0.9422 0.5642 0.1875; neighbours 4 Ti at 2.01–2.05 Å
O ×1 at 0.2365 0.1022 0.6507; neighbours 4 Ti at 2.01–2.06 Å
O ×1 at 0.0462 0.6787 0.0585; neighbours 3 Ti at 1.86–2.01 Å
O ×1 at 0.5661 0.5007 0.7522; neighbours 4 Ti at 2.00–2.07 Å
O ×1 at 0.3654 0.1027 0.1497; neighbours 4 Ti at 1.99–2.07 Å
O ×1 at 0.2623 0.8391 0.4127; neighbours 4 Ti at 2.01–2.06 Å
O ×1 at 0.9231 0.1512 0.0855; neighbours 4 Ti at 2.01–2.11 Å
O ×1 at 0.3252 0.9654 0.2869; neighbours 4 Ti at 2.02–2.05 Å
O ×1 at 0.4845 0.6336 0.1111; neighbours 4 Ti at 1.97–2.13 Å
O ×1 at 0.8355 0.3021 0.4503; neighbours 4 Ti at 2.02–2.05 Å
Volume 510.7 Å³ per formula unit, formation energy -3561 kcal/mol

LiFeP2O7
Space group P1 (No. 1), 88 atoms in the conventional cell
Cell: a = 9.478 Å, b = 9.618 Å, c = 10.928 Å, α = 90.03 °, β = 101.43 °, γ = 90.03 °
Li: neighbours 4 to 5 O at 1.73–2.26 Å
Fe: neighbours 5 to 6 O at 1.84–2.53 Å
P: neighbours 4 O at 1.45–1.61 Å
O: neighbours 1 to 2 P at 1.45–1.61 Å, 0 to 2 Li at 1.73–2.26 Å, 0 to 2 Fe at 1.84–2.53 Å
Volume 122.1 Å³ per formula unit, formation energy -592 kcal/mol

CuFe2O4
Space group Cm (No. 8), 112 atoms in the conventional cell
Cell: a = 10.419 Å, b = 5.843 Å, c = 19.345 Å, β = 97.48 °
Fe ×2 at 0.0002 0.0000 0.9987; neighbours 4 O at 1.85–1.93 Å
Fe ×2 at 0.2435 0.5000 0.2475; neighbours 4 O at 1.85–1.92 Å
Fe ×4 at 0.4680 0.7536 0.1563; neighbours 6 O at 1.95–2.06 Å
Fe ×2 at 0.3464 0.0000 0.0334; neighbours 6 O at 1.97–2.09 Å
Fe ×2 at 0.4837 0.0000 0.4954; neighbours 4 O at 1.86–1.90 Å
Fe ×4 at 0.2100 0.7491 0.4063; neighbours 6 O at 1.99–2.05 Å
Fe ×2 at 0.2414 0.0000 0.7467; neighbours 4 O at 1.87–1.91 Å
Fe ×2 at 0.0909 0.0000 0.2831; neighbours 6 O at 1.96–2.09 Å
Fe ×2 at 0.1972 0.0000 0.5666; neighbours 4 O at 1.85–1.91 Å
Fe ×4 at 0.4690 0.2497 0.6557; neighbours 6 O at 1.99–2.05 Å
Fe ×2 at 0.4534 0.5000 0.8150; neighbours 4 O at 1.86–1.90 Å
Fe ×4 at 0.2257 0.2546 0.9056; neighbours 6 O at 1.94–2.06 Å
Cu ×2 at 0.1943 0.5000 0.0637; neighbours 4 O at 1.92–1.98 Å
Cu ×2 at 0.4373 0.0000 0.3145; neighbours 4 O at 1.89–2.00 Å
Cu ×2 at 0.2205 0.0000 0.1569; neighbours 6 O at 1.97–2.28 Å
Cu ×2 at 0.4622 0.5000 0.4060; neighbours 6 O at 1.96–2.33 Å
Cu ×2 at 0.3402 0.5000 0.5306; neighbours 6 O at 1.98–2.31 Å
Cu ×2 at 0.2190 0.5000 0.6563; neighbours 6 O at 1.98–2.31 Å
Cu ×2 at 0.0963 0.5000 0.7813; neighbours 6 O at 1.98–2.30 Å
Cu ×2 at 0.4758 0.0000 0.9068; neighbours 6 O at 1.99–2.30 Å
O ×2 at 0.0191 0.5000 0.0935; neighbours 1 Cu at 1.98 Å, 3 Fe at 2.00 Å
O ×2 at 0.4203 0.0000 0.2161; neighbours 2 Cu at 1.89–2.24 Å, 2 Fe at 1.95 Å
O ×4 at 0.2937 0.7698 0.0987; neighbours 2 Cu at 1.96 Å, 2 Fe at 1.97–2.01 Å
O ×4 at 0.1473 0.7653 0.2152; neighbours 3 Fe at 1.91–2.06 Å, 1 Cu at 1.99 Å
O ×2 at 0.2615 0.0000 0.3451; neighbours 1 Cu at 2.00 Å, 3 Fe at 2.00 Å
O ×2 at 0.1671 0.0000 0.4701; neighbours 3 Fe at 1.85–2.00 Å, 1 Cu at 2.33 Å
O ×4 at 0.0366 0.7734 0.3483; neighbours 2 Cu at 1.96 Å, 2 Fe at 1.96–2.00 Å
O ×2 at 0.0191 0.0000 0.0951; neighbours 3 Fe at 1.85–2.01 Å, 1 Cu at 2.28 Å
O ×2 at 0.4136 0.5000 0.2191; neighbours 4 Fe at 1.92–2.09 Å
O ×4 at 0.3888 0.2672 0.4640; neighbours 2 Fe at 1.90–2.05 Å, 2 Cu at 1.98 Å
O ×2 at 0.0375 0.0000 0.6008; neighbours 3 Fe at 1.87–1.99 Å, 1 Cu at 2.31 Å
O ×2 at 0.4224 0.5000 0.7180; neighbours 3 Fe at 1.86–2.00 Å, 1 Cu at 2.29 Å
O ×4 at 0.2918 0.2695 0.5976; neighbours 2 Fe at 1.91–2.04 Å, 2 Cu at 1.98 Å
O ×2 at 0.2611 0.5000 0.3439; neighbours 3 Fe at 1.85–2.01 Å, 1 Cu at 2.28 Å
O ×2 at 0.1437 0.5000 0.4623; neighbours 3 Fe at 1.86–1.99 Å, 1 Cu at 2.29 Å
O ×4 at 0.1464 0.2686 0.7150; neighbours 2 Fe at 1.91–2.05 Å, 2 Cu at 1.98 Å
O ×2 at 0.2947 0.5000 0.8493; neighbours 3 Fe at 1.86–1.99 Å, 1 Cu at 2.30 Å
O ×2 at 0.1737 0.5000 0.9635; neighbours 2 Cu at 1.92–2.21 Å, 2 Fe at 1.94 Å
O ×4 at 0.0476 0.2661 0.8477; neighbours 2 Fe at 1.90–2.04 Å, 2 Cu at 1.99 Å
O ×2 at 0.0149 0.5000 0.5932; neighbours 3 Fe at 1.88–1.99 Å, 1 Cu at 2.31 Å
O ×2 at 0.4004 0.0000 0.7117; neighbours 3 Fe at 1.87–2.00 Å, 1 Cu at 2.29 Å
O ×4 at 0.4037 0.7661 0.9660; neighbours 3 Fe at 1.91–2.06 Å, 1 Cu at 1.99 Å
O ×2 at 0.2718 0.0000 0.8443; neighbours 3 Fe at 1.87–2.00 Å, 1 Cu at 2.30 Å
O ×2 at 0.1698 0.0000 0.9688; neighbours 4 Fe at 1.93–2.09 Å
Volume 73.0 Å³ per formula unit, formation energy -229 kcal/mol

InTa2S4
Space group Imm2 (No. 44), 14 atoms in the conventional cell
Cell: a = 3.325 Å, b = 15.730 Å, c = 5.734 Å
Ta ×4 at 0.5000 0.7495 0.5033; neighbours 6 S at 2.46–2.48 Å
In ×2 at 0.0000 0.5000 0.9835; neighbours 6 S at 2.98–3.09 Å
S ×4 at 0.0000 0.8486 0.6701; neighbours 3 Ta at 2.46–2.47 Å, 2 In at 3.09 Å
S ×4 at 0.5000 0.8492 0.1691; neighbours 3 Ta at 2.47 Å, 1 In at 2.98 Å
Volume 149.9 Å³ per formula unit, formation energy -177 kcal/mol